## Relaxed crystal structures (calculated, machine-learned potential, ±6 kJ/mol per atom)

### Zr2PTe2
Space group R-3m (No. 166), 15 atoms in the conventional cell
Cell: a = 3.798 Å, c = 29.123 Å
Zr ×6 at 0.0000 0.0000 0.3828; neighbours 3 P at 2.62 Å, 3 Te at 2.89 Å, 9 Zr at 3.62–3.80 Å
Te ×6 at 0.3333 0.6667 0.4473; neighbours 3 Zr at 2.89 Å
P ×3 at 0.3333 0.6667 0.6667; neighbours 6 Zr at 2.62 Å
Volume 121.2 Å³ per formula unit, formation energy -610 kJ/mol

---

### ThP2
Space group Pnma (No. 62), 12 atoms in the conventional cell
Cell: a = 7.134 Å, b = 3.812 Å, c = 9.409 Å
Th ×4 at 0.3012 0.2500 0.3473; neighbours 9 P at 2.90–3.04 Å, 10 Th at 3.81–5.13 Å
P ×4 at 0.9141 0.2500 0.4604; neighbours 2 P at 2.39 Å, 4 Th at 2.96–3.04 Å
P ×4 at 0.8923 0.2500 0.8402; neighbours 5 Th at 2.90–3.01 Å
Volume 64.0 Å³ per formula unit, formation energy -357 kJ/mol

### ThP7
Space group P2_12_12_1 (No. 19), 32 atoms in the conventional cell
Cell: a = 5.621 Å, b = 10.166 Å, c = 10.378 Å
Th ×4 at 0.6349 0.4861 0.6701; neighbours 13 P at 2.95–3.83 Å
P ×4 at 0.0147 0.7595 0.4980; neighbours 2 P at 2.21–2.24 Å, 1 Th at 3.19 Å
P ×4 at 0.6798 0.7520 0.7928; neighbours 2 P at 2.19–2.26 Å, 2 Th at 2.99 Å
P ×4 at 0.5516 0.7312 0.2872; neighbours 3 P at 2.20–2.26 Å, 2 Th at 3.08–3.73 Å
P ×4 at 0.2624 0.7574 0.0011; neighbours 2 P at 2.19 Å, 2 Th at 2.98–3.77 Å
P ×4 at 0.6372 0.9411 0.2606; neighbours 2 P at 2.20 Å, 2 Th at 2.98–3.01 Å
P ×4 at 0.2051 0.5500 0.9492; neighbours 3 P at 2.20–2.23 Å, 2 Th at 3.01–3.83 Å
P ×4 at 0.5560 0.4485 0.9498; neighbours 2 P at 2.21–2.23 Å, 2 Th at 2.95 Å
Volume 148.3 Å³ per formula unit, formation energy -361 kJ/mol

### Ti4P3
Space group I-43d (No. 220), 28 atoms in the conventional cell
Cell: a = 7.396 Å
Ti ×16 at 0.6798 0.3202 0.8202; neighbours 6 P at 2.46–2.67 Å, 11 Ti at 2.86–3.52 Å
P ×12 at 0.5000 0.2500 0.1250; neighbours 8 Ti at 2.46–2.67 Å
Volume 101.2 Å³ per formula unit, formation energy -812 kJ/mol
Same arrangement of atoms: Ce4Ge3, La4Pb3, Y4Sb3, Nd4Sb3

### TiP
Space group P6_3/mmc (No. 194), 4 atoms in the conventional cell
Cell: a = 4.220 Å, c = 4.858 Å
Ti ×2 at 0.6667 0.3333 0.7500; neighbours 5 P at 2.43 Å, 6 Ti at 3.44 Å
P ×2 at 0.3333 0.6667 0.7500; neighbours 5 Ti at 2.43 Å
Volume 37.5 Å³ per formula unit, formation energy -174 kJ/mol
Same arrangement of atoms: CdC